Crystal structure (computed, ±0.05 eV/atom)

### Ce2ZnIn
Space group Fm-3m (No. 225), 16 atoms in the conventional cell
Cell: a = 7.586 Å
Ce ×8; neighbours 4 Zn at 3.28 Å, 4 In at 3.28 Å, 6 Ce at 3.79 Å
Zn ×4; neighbours 8 Ce at 3.28 Å
In ×4; neighbours 8 Ce at 3.28 Å
Volume 109.1 Å³ per formula unit, formation energy -0.442 eV/atom